Cs2LiSbM6 in Fm-3m (No. 225): M = Cl, Br and I (computed, ±0.03 eV per atom)

compound    a (Å)   volume per formula unit (Å³)  M–Li distance (Å)  energy of formation (eV per formula unit)
Cs2LiSbCl6  10.363  278.2                         2.55               -17.97
Cs2LiSbBr6  10.918  325.3                         2.69               -14.81
Cs2LiSbI6   11.758  406.4                         2.91               -11.38

---

Relaxed crystal structures (±1.2 kcal/mol per atom)

### CsMg14Sb
Space group P1 (No. 1), 16 atoms in the conventional cell
Cell: a = 5.976 Å, b = 6.049 Å, c = 14.098 Å, α = 93.22 °, β = 90.18 °, γ = 115.28 °
Cs ×1; neighbours 10 Mg at 3.84–4.67 Å, 2 Sb at 4.02–4.48 Å, 4 Cs at 5.98–6.05 Å
Mg ×1; neighbours 12 Mg at 3.10–3.26 Å
Mg ×1; neighbours 12 Mg at 3.10–3.24 Å
Mg ×1; neighbours 4 Mg at 3.02–3.10 Å, 2 Sb at 3.03–3.28 Å, 2 Cs at 3.84–3.93 Å
Mg ×1; neighbours 12 Mg at 3.10–3.24 Å
Mg ×1; neighbours 6 Mg at 3.03–3.19 Å, 2 Sb at 3.04–3.41 Å, 2 Cs at 4.00–4.24 Å
Mg ×1; neighbours 12 Mg at 3.10–3.23 Å
Mg ×1; neighbours 10 Mg at 3.06–3.26 Å, 1 Cs at 4.02 Å
Mg ×1; neighbours 1 Sb at 2.98 Å, 10 Mg at 3.05–3.32 Å
Mg ×1; neighbours 8 Mg at 3.06–3.27 Å, 2 Cs at 4.09–4.67 Å
Mg ×1; neighbours 1 Sb at 2.98 Å, 11 Mg at 3.10–3.32 Å
Mg ×1; neighbours 10 Mg at 3.06–3.26 Å, 1 Cs at 4.60 Å
Mg ×1; neighbours 10 Mg at 3.02–3.32 Å, 1 Sb at 3.03 Å
Mg ×1; neighbours 8 Mg at 3.06–3.27 Å, 2 Cs at 4.18–4.58 Å
Mg ×1; neighbours 1 Sb at 2.99 Å, 11 Mg at 3.08–3.32 Å
Sb ×1; neighbours 8 Mg at 2.98–3.41 Å, 2 Cs at 4.02–4.48 Å
Volume 460.0 Å³ per formula unit, formation energy 15 kcal/mol

### Na10LaTa7Si12O48
Space group P1 (No. 1), 234 atoms in the conventional cell
Cell: a = 8.975 Å, b = 15.480 Å, c = 21.977 Å, α = 89.91 °, β = 89.98 °, γ = 89.85 °
Na: neighbours 6 to 8 O at 2.25–3.04 Å
La: neighbours 7 to 8 O at 2.27–3.25 Å
Ta: neighbours 6 O at 1.87–2.07 Å
Si: neighbours 4 O at 1.58–1.66 Å
O: neighbours 1 Si at 1.58–1.66 Å, 0 to 1 Ta at 1.87–2.07 Å, 0 to 3 Na at 2.25–3.04 Å, 0 to 1 La at 2.27–3.25 Å
Volume 1017.8 Å³ per formula unit, formation energy -5382 kcal/mol

---

Relaxed crystal structures (±0.05 eV per atom)

Cs3Sb2Cl9
Space group Pnma (No. 62), 56 atoms in the conventional cell
Cell: a = 18.310 Å, b = 7.462 Å, c = 12.856 Å
Cs ×4; neighbours 12 Cl at 3.60–3.91 Å
Cs ×4; neighbours 12 Cl at 3.59–3.83 Å
Cs ×4; neighbours 12 Cl at 3.63–3.86 Å
Sb ×4; neighbours 6 Cl at 2.50–2.78 Å
Sb ×4; neighbours 6 Cl at 2.45–2.85 Å
Cl ×8; neighbours 1 Sb at 2.47 Å, 4 Cs at 3.64–3.83 Å
Cl ×4; neighbours 1 Sb at 2.45 Å, 4 Cs at 3.68–3.91 Å
Cl ×8; neighbours 1 Sb at 2.51 Å, 4 Cs at 3.59–3.80 Å
Cl ×4; neighbours 2 Sb at 2.78–2.85 Å, 4 Cs at 3.60–3.81 Å
Cl ×8; neighbours 2 Sb at 2.77–2.82 Å, 4 Cs at 3.62–3.86 Å
Cl ×4; neighbours 1 Sb at 2.50 Å, 4 Cs at 3.63–3.83 Å
Volume 439.1 Å³ per formula unit, formation energy -22.90 eV per formula unit

---

CuH8Br2O4
Space group P2_1/c (No. 14), 30 atoms in the conventional cell
Cell: a = 4.117 Å, b = 7.229 Å, c = 11.898 Å, β = 105.18 °
Cu ×2; neighbours 2 O at 1.97 Å, 4 Br at 2.43–3.08 Å
H ×4; neighbours 1 O at 0.99 Å
H ×4; neighbours 1 O at 0.99 Å
H ×4; neighbours 1 O at 0.97 Å
H ×4; neighbours 1 O at 0.98 Å
Br ×4; neighbours 2 Cu at 2.43–3.08 Å
O ×4; neighbours 2 H at 0.99 Å, 1 Cu at 1.97 Å
O ×4; neighbours 2 H at 0.97 Å
Volume 170.9 Å³ per formula unit, formation energy -14.81 eV per formula unit

---

YbCe2In
Space group Fm-3m (No. 225), 16 atoms in the conventional cell
Cell: a = 7.905 Å
Yb ×4; neighbours 8 Ce at 3.42 Å, 6 In at 3.95 Å
Ce ×8; neighbours 4 In at 3.42 Å, 4 Yb at 3.42 Å, 6 Ce at 3.95 Å
In ×4; neighbours 8 Ce at 3.42 Å, 6 Yb at 3.95 Å
Volume 123.5 Å³ per formula unit, formation energy -1.07 eV per formula unit
Same arrangement of atoms: LiYAu2, LiRh2As, ZrNbRu2, Dy2RhCu

---

Na2ZnTiSiS2O12
Space group Cc (No. 9), 228 atoms in the conventional cell
Cell: a = 15.130 Å, b = 8.669 Å, c = 21.539 Å, β = 90.64 °
Na ×4; neighbours 7 O at 2.23–2.71 Å
Na ×4; neighbours 8 O at 2.23–2.92 Å
Na ×4; neighbours 7 O at 2.24–2.67 Å
Na ×4; neighbours 6 O at 2.23–2.59 Å
Na ×4; neighbours 6 O at 2.33–2.55 Å
Na ×4; neighbours 7 O at 2.31–2.99 Å
Ti ×4; neighbours 6 O at 1.80–2.12 Å
Ti ×4; neighbours 6 O at 1.79–2.13 Å
Ti ×4; neighbours 6 O at 1.75–2.24 Å
Zn ×4; neighbours 5 O at 1.90–2.20 Å
Zn ×4; neighbours 5 O at 1.88–2.23 Å
Zn ×4; neighbours 6 O at 1.91–2.24 Å
Si ×4; neighbours 4 O at 1.58–1.70 Å
Si ×4; neighbours 4 O at 1.57–1.70 Å
Si ×4; neighbours 4 O at 1.58–1.74 Å
S ×4; neighbours 4 O at 1.44–1.50 Å
S ×4; neighbours 4 O at 1.44–1.50 Å
S ×4; neighbours 4 O at 1.44–1.50 Å
S ×4; neighbours 4 O at 1.46–1.49 Å
S ×4; neighbours 4 O at 1.44–1.50 Å
S ×4; neighbours 4 O at 1.43–1.52 Å
O ×4; neighbours 1 Si at 1.58 Å, 1 Zn at 1.91 Å, 1 Na at 2.28 Å
O ×4; neighbours 1 S at 1.44 Å, 1 Zn at 2.06 Å
O ×4; neighbours 1 S at 1.44 Å, 1 Zn at 1.99 Å
O ×4; neighbours 1 Si at 1.70 Å, 1 Ti at 1.80 Å, 2 Na at 2.60–2.65 Å
O ×4; neighbours 1 S at 1.47 Å, 1 Ti at 2.09 Å
O ×4; neighbours 1 S at 1.50 Å, 1 Ti at 1.97 Å
O ×4; neighbours 1 S at 1.44 Å, 1 Zn at 2.12 Å, 1 Na at 2.99 Å
O ×4; neighbours 1 S at 1.47 Å, 1 Zn at 2.04 Å, 1 Na at 2.36 Å
O ×4; neighbours 1 Si at 1.57 Å, 1 Zn at 1.88 Å, 1 Na at 2.23 Å
O ×4; neighbours 1 S at 1.50 Å, 1 Ti at 1.99 Å, 1 Na at 2.92 Å
O ×4; neighbours 1 Si at 1.68 Å, 1 Ti at 1.79 Å
O ×4; neighbours 1 S at 1.49 Å, 1 Ti at 2.13 Å, 1 Na at 2.53 Å
O ×4; neighbours 1 S at 1.44 Å, 1 Zn at 2.07 Å
O ×4; neighbours 1 S at 1.43 Å, 1 Zn at 1.97 Å
O ×4; neighbours 1 Si at 1.58 Å, 1 Zn at 1.91 Å, 1 Na at 2.23 Å
O ×4; neighbours 1 S at 1.50 Å, 1 Ti at 2.03 Å, 1 Na at 2.71 Å
O ×4; neighbours 1 Si at 1.74 Å, 1 Ti at 1.75 Å, 1 Na at 2.67 Å
O ×4; neighbours 1 S at 1.46 Å, 1 Ti at 2.14 Å
O ×4; neighbours 1 S at 1.45 Å, 2 Na at 2.24–2.38 Å
O ×4; neighbours 1 Si at 1.58 Å, 1 Zn at 1.90 Å, 1 Na at 2.23 Å
O ×4; neighbours 1 S at 1.46 Å, 1 Zn at 2.20 Å, 2 Na at 2.46–2.48 Å
O ×4; neighbours 1 S at 1.50 Å, 1 Ti at 2.09 Å, 2 Na at 2.33–2.51 Å
O ×4; neighbours 1 S at 1.48 Å, 1 Ti at 2.12 Å, 1 Na at 2.59 Å
O ×4; neighbours 1 Si at 1.70 Å, 1 Ti at 1.80 Å, 2 Na at 2.48–2.62 Å
O ×4; neighbours 1 Si at 1.58 Å, 1 Zn at 1.91 Å, 1 Na at 2.33 Å
O ×4; neighbours 1 S at 1.46 Å, 1 Zn at 2.23 Å, 2 Na at 2.35–2.46 Å
O ×4; neighbours 1 S at 1.45 Å, 2 Na at 2.25–2.48 Å
O ×4; neighbours 1 S at 1.49 Å, 1 Ti at 2.00 Å, 1 Na at 2.47 Å
O ×4; neighbours 1 S at 1.52 Å, 1 Ti at 2.04 Å, 2 Na at 2.37–2.40 Å
O ×4; neighbours 1 Si at 1.65 Å, 1 Ti at 1.91 Å, 2 Na at 2.37–2.55 Å
O ×4; neighbours 1 S at 1.44 Å, 1 Zn at 2.19 Å, 1 Na at 2.31 Å
O ×4; neighbours 1 Si at 1.60 Å, 1 Zn at 2.02 Å, 2 Na at 2.26–2.40 Å
O ×4; neighbours 1 S at 1.46 Å, 1 Zn at 2.24 Å, 2 Na at 2.73–2.85 Å
O ×4; neighbours 1 Si at 1.68 Å, 1 Ti at 1.82 Å, 2 Na at 2.40–2.87 Å
O ×4; neighbours 1 S at 1.49 Å, 1 Ti at 2.02 Å, 1 Na at 2.38 Å
O ×4; neighbours 1 S at 1.50 Å, 1 Ti at 2.24 Å, 2 Na at 2.35 Å
Volume 235.4 Å³ per formula unit, formation energy -42.26 eV per formula unit

---

BaH2CNSClO
Space group Pnma (No. 62), 32 atoms in the conventional cell
Cell: a = 5.838 Å, b = 4.722 Å, c = 19.977 Å
Ba ×4; neighbours 1 O at 2.70 Å, 2 N at 2.89 Å, 4 Cl at 3.16 Å, 2 S at 3.41 Å
H ×8; neighbours 1 O at 0.97 Å
C ×4; neighbours 1 N at 1.17 Å, 1 S at 1.65 Å
S ×4; neighbours 1 C at 1.65 Å, 2 Ba at 3.41 Å
N ×4; neighbours 1 C at 1.17 Å, 2 Ba at 2.89 Å
Cl ×4; neighbours 4 Ba at 3.16 Å
O ×4; neighbours 2 H at 0.97 Å, 1 Ba at 2.70 Å
Volume 137.7 Å³ per formula unit, formation energy -9.93 eV per formula unit

---

Cs2Li2SiO4
Space group P-1 (No. 2), 18 atoms in the conventional cell
Cell: a = 5.524 Å, b = 5.711 Å, c = 9.201 Å, α = 84.16 °, β = 76.45 °, γ = 87.35 °
Cs ×2; neighbours 10 O at 3.01–3.67 Å
Cs ×2; neighbours 8 O at 2.85–3.82 Å
Li ×2; neighbours 4 O at 1.97–2.00 Å
Li ×2; neighbours 4 O at 1.87–2.18 Å
Si ×2; neighbours 4 O at 1.62–1.67 Å
O ×2; neighbours 1 Si at 1.66 Å, 3 Li at 1.97–2.18 Å, 4 Cs at 3.11–3.77 Å
O ×2; neighbours 1 Si at 1.64 Å, 2 Li at 1.87–2.00 Å, 4 Cs at 3.06–3.29 Å
O ×2; neighbours 1 Si at 1.67 Å, 3 Li at 1.92–1.99 Å, 4 Cs at 3.01–3.82 Å
O ×2; neighbours 1 Si at 1.62 Å, 6 Cs at 2.85–3.67 Å
Volume 140.3 Å³ per formula unit, formation energy -22.44 eV per formula unit

---

Mo3Te4Se2
Space group P-6m2 (No. 187), 9 atoms in the conventional cell
Cell: a = 3.430 Å, c = 29.530 Å
Te ×2; neighbours 3 Mo at 2.70 Å
Te ×2; neighbours 3 Mo at 2.70 Å
Mo ×2; neighbours 6 Te at 2.70 Å, 6 Mo at 3.43 Å
Mo ×1; neighbours 6 Se at 2.56 Å
Se ×2; neighbours 3 Mo at 2.56 Å
Volume 300.8 Å³ per formula unit, formation energy -3.81 eV per formula unit

---

MgCe3AlS7
Space group P6_3 (No. 173), 24 atoms in the conventional cell
Cell: a = 10.078 Å, c = 6.006 Å
Ce ×6; neighbours 8 S at 2.83–3.47 Å
Mg ×2; neighbours 6 S at 2.56–2.60 Å
Al ×2; neighbours 4 S at 2.21–2.24 Å
S ×6; neighbours 1 Al at 2.24 Å, 3 Ce at 2.83–2.99 Å
S ×2; neighbours 1 Al at 2.21 Å, 3 Ce at 2.88 Å
S ×6; neighbours 2 Mg at 2.56–2.60 Å, 4 Ce at 2.90–3.47 Å
Volume 264.1 Å³ per formula unit, formation energy -25.57 eV per formula unit
Same arrangement of atoms: BePr3CrS7, BeLa3GaS7, Sm3GaFeS7, CdLa3AlS7